## Relaxed crystal structures (computed, machine-learned potential, ±0.05 eV/atom)

LuPd3B
Space group Pm-3m (No. 221), 5 atoms in the conventional cell
Cell: a = 4.227 Å
Lu ×1; neighbours 12 Pd at 2.99 Å, 6 Lu at 4.23 Å
B ×1; neighbours 6 Pd at 2.11 Å
Pd ×3; neighbours 2 B at 2.11 Å, 4 Lu at 2.99 Å, 8 Pd at 2.99 Å
Volume 75.5 Å³ per formula unit, formation energy -0.642 eV/atom

Lu2ReB6
Space group Pbam (No. 55), 36 atoms in the conventional cell
Cell: a = 9.036 Å, b = 11.353 Å, c = 3.593 Å
Lu ×4; neighbours 14 B at 2.69–2.78 Å, 3 Re at 3.04–3.14 Å, 6 Lu at 3.41–3.76 Å
Lu ×4; neighbours 12 B at 2.55–2.57 Å, 2 Re at 2.80 Å, 6 Lu at 3.11–3.59 Å
Re ×4; neighbours 10 B at 2.32–2.37 Å, 5 Lu at 2.80–3.14 Å, 2 Re at 3.59 Å
B ×4; neighbours 3 B at 1.78 Å, 2 Re at 2.34 Å, 4 Lu at 2.74–2.76 Å
B ×4; neighbours 3 B at 1.79–1.83 Å, 2 Re at 2.35 Å, 4 Lu at 2.56–2.69 Å
B ×4; neighbours 3 B at 1.73–1.80 Å, 2 Re at 2.36 Å, 4 Lu at 2.56–2.72 Å
B ×4; neighbours 3 B at 1.73–1.80 Å, 2 Re at 2.37 Å, 4 Lu at 2.55–2.74 Å
B ×4; neighbours 3 B at 1.78–1.80 Å, 2 Re at 2.32 Å, 4 Lu at 2.57–2.70 Å
B ×4; neighbours 3 B at 1.80–1.91 Å, 6 Lu at 2.56–2.78 Å
Volume 92.1 Å³ per formula unit, formation energy -0.729 eV/atom

LuRh3B
Space group Pm-3m (No. 221), 5 atoms in the conventional cell
Cell: a = 4.125 Å
Lu ×1; neighbours 12 Rh at 2.92 Å, 6 Lu at 4.12 Å
B ×1; neighbours 6 Rh at 2.06 Å
Rh ×3; neighbours 2 B at 2.06 Å, 8 Rh at 2.92 Å, 4 Lu at 2.92 Å
Volume 70.2 Å³ per formula unit, formation energy -0.811 eV/atom

LuRh4B4
Space group I4_1/acd (No. 142), 72 atoms in the conventional cell
Cell: a = 7.435 Å, c = 14.759 Å
Lu ×8; neighbours 12 Rh at 2.88–3.20 Å, 12 B at 2.93–3.20 Å
B ×32; neighbours 1 B at 1.75 Å, 5 Rh at 2.15–2.23 Å, 3 Lu at 2.93–3.20 Å
Rh ×32; neighbours 5 B at 2.15–2.23 Å, 6 Rh at 2.68–3.06 Å, 3 Lu at 2.88–3.20 Å
Volume 102.0 Å³ per formula unit, formation energy -0.567 eV/atom